Relaxed crystal structure (calculated, ±1.5 kcal/mol per atom)

PuNi3
Space group R-3m (No. 166), 36 atoms in the conventional cell
Cell: a = 4.929 Å, c = 24.200 Å
Pu ×6 at 0.0000 0.0000 0.8593; neighbours 12 Ni at 2.84–3.03 Å, 4 Pu at 3.11–3.40 Å
Pu ×3 at 0.0000 0.0000 0.0000; neighbours 18 Ni at 2.85–3.17 Å, 2 Pu at 3.40 Å
Ni ×18 at 0.8337 0.6674 0.7489; neighbours 7 Ni at 2.44–2.49 Å, 5 Pu at 2.84–3.17 Å
Ni ×6 at 0.3333 0.6667 0.9997; neighbours 9 Ni at 2.44–2.85 Å, 3 Pu at 2.85 Å
Ni ×3 at 0.6667 0.3333 0.8333; neighbours 6 Ni at 2.49 Å, 6 Pu at 2.91 Å
Volume 56.6 Å³ per formula unit, formation energy -31 kcal/mol
Same arrangement of atoms: NdCo3, YCo3, GdIr3, TmNi3